Relaxed crystal structures (calculated, machine-learned potential, ±0.05 eV/atom)

### CeGaSi
Space group Imma (No. 74), 12 atoms in the conventional cell
Cell: a = 4.166 Å, b = 4.254 Å, c = 14.182 Å
Ce ×4 at 0.0000 0.7500 0.6309; neighbours 6 Si at 3.10–3.18 Å, 6 Ga at 3.21–3.24 Å, 8 Ce at 3.97–4.28 Å
Ga ×4 at 0.5000 0.2500 0.5413; neighbours 1 Si at 2.39 Å, 2 Ga at 2.43 Å, 6 Ce at 3.21–3.24 Å
Si ×4 at 0.5000 0.2500 0.7097; neighbours 2 Si at 2.38 Å, 1 Ga at 2.39 Å, 6 Ce at 3.10–3.18 Å
Volume 62.8 Å³ per formula unit, formation energy -0.794 eV/atom

---

### CeZnGa3
Space group I-4m2 (No. 119), 10 atoms in the conventional cell
Cell: a = 4.243 Å, c = 10.629 Å
Ce ×2 at 0.0000 0.0000 0.0000; neighbours 12 Ga at 3.24–3.40 Å, 4 Zn at 3.40 Å, 4 Ce at 4.24 Å
Zn ×2 at 0.0000 0.5000 0.7500; neighbours 8 Ga at 2.56–3.00 Å, 4 Ce at 3.40 Å
Ga ×4 at 0.0000 0.0000 0.6153; neighbours 3 Ga at 2.45–2.56 Å, 2 Zn at 2.56 Å, 4 Ce at 3.24 Å
Ga ×2 at 0.5000 0.0000 0.7500; neighbours 4 Ga at 2.56 Å, 4 Zn at 3.00 Å, 4 Ce at 3.40 Å
Volume 95.7 Å³ per formula unit, formation energy -0.579 eV/atom

---

### CeZnGa
Space group P6_3mc (No. 186), 6 atoms in the conventional cell
Cell: a = 4.510 Å, c = 7.485 Å
Ce ×2 at 0.0000 0.0000 0.0008; neighbours 6 Ga at 3.07–3.35 Å, 6 Zn at 3.08–3.34 Å, 8 Ce at 3.74–4.51 Å
Zn ×2 at 0.6667 0.3333 0.2801; neighbours 3 Ga at 2.64 Å, 6 Ce at 3.08–3.34 Å
Ga ×2 at 0.6667 0.3333 0.7191; neighbours 3 Zn at 2.64 Å, 6 Ce at 3.07–3.35 Å
Volume 65.9 Å³ per formula unit, formation energy -0.617 eV/atom

---

### CeGdN2
Space group P4/mmm (No. 123), 4 atoms in the conventional cell
Cell: a = 3.530 Å, c = 4.982 Å
Ce ×1 at 0.5000 0.5000 0.5000; neighbours 6 N at 2.49 Å
Gd ×1 at 0.0000 0.0000 0.0000; neighbours 6 N at 2.49 Å
N ×1 at 0.0000 0.0000 0.5000; neighbours 2 Gd at 2.49 Å, 4 Ce at 2.50 Å
N ×1 at 0.5000 0.5000 0.0000; neighbours 2 Ce at 2.49 Å, 4 Gd at 2.50 Å
Volume 62.1 Å³ per formula unit, formation energy -1.657 eV/atom